Crystal structures (calculated, from a machine-learned potential, ±1.2 kcal/mol per atom)

### Mg18Al11
Space group Cm (No. 8), 58 atoms in the conventional cell
Cell: a = 10.537 Å, b = 14.844 Å, c = 9.106 Å, β = 125.05 °
Mg ×2 at 0.5021 0.5000 0.0022; neighbours 5 Mg at 3.13–3.25 Å, 11 Al at 3.18–3.26 Å
Mg ×4 at 0.0393 0.3548 0.9989; neighbours 4 Al at 2.90–3.25 Å, 9 Mg at 3.08–3.50 Å
Mg ×4 at 0.8306 0.8276 0.0022; neighbours 6 Mg at 3.03–3.50 Å, 5 Al at 3.08–3.15 Å
Mg ×2 at 0.1313 0.5000 0.8188; neighbours 3 Al at 2.77–2.82 Å, 8 Mg at 2.93–3.25 Å
Mg ×2 at 0.8112 0.5000 0.7138; neighbours 8 Mg at 2.93–3.20 Å, 4 Al at 2.96–3.14 Å
Mg ×4 at 0.1981 0.8004 0.6844; neighbours 5 Al at 2.88–3.19 Å, 7 Mg at 3.05–3.17 Å
Mg ×2 at 0.4997 0.5000 0.6549; neighbours 4 Mg at 3.01–3.15 Å, 6 Al at 3.07–3.11 Å
Mg ×4 at 0.9413 0.3401 0.5996; neighbours 4 Al at 2.88–3.15 Å, 8 Mg at 3.01–3.20 Å
Mg ×4 at 0.3411 0.3420 0.3976; neighbours 5 Al at 2.90–3.17 Å, 7 Mg at 3.05–3.17 Å
Mg ×2 at 0.8456 0.5000 0.3464; neighbours 4 Mg at 3.05–3.15 Å, 6 Al at 3.09 Å
Mg ×4 at 0.0141 0.3013 0.3151; neighbours 5 Al at 2.87–3.17 Å, 7 Mg at 3.03–3.16 Å
Mg ×2 at 0.1008 0.5000 0.2817; neighbours 5 Al at 2.88–3.16 Å, 7 Mg at 3.07–3.15 Å
Al ×4 at 0.7764 0.4092 0.0010; neighbours 3 Al at 2.69–2.76 Å, 8 Mg at 2.90–3.19 Å
Al ×4 at 0.9984 0.8177 0.8141; neighbours 3 Al at 2.69–2.77 Å, 8 Mg at 2.88–3.19 Å
Al ×4 at 0.2269 0.4067 0.6277; neighbours 2 Al at 2.69–2.77 Å, 9 Mg at 2.82–3.26 Å
Al ×4 at 0.5944 0.4069 0.3695; neighbours 3 Al at 2.69–2.77 Å, 8 Mg at 2.88–3.21 Å
Al ×4 at 0.6832 0.3171 0.1857; neighbours 3 Al at 2.69–2.77 Å, 8 Mg at 2.90–3.18 Å
Al ×2 at 0.3210 0.5000 0.1907; neighbours 2 Al at 2.73 Å, 9 Mg at 2.77–3.25 Å
Volume 583.0 Å³ per formula unit, formation energy −14 kcal/mol

### CaCuBi
Space group P6_3/mmc (No. 194), 6 atoms in the conventional cell
Cell: a = 4.542 Å, c = 8.135 Å
Ca ×2 at 0.0000 0.0000 0.5000; neighbours 6 Cu at 3.32 Å, 6 Bi at 3.32 Å, 2 Ca at 4.07 Å
Cu ×2 at 0.6667 0.3333 0.7500; neighbours 3 Bi at 2.62 Å, 6 Ca at 3.32 Å
Bi ×2 at 0.6667 0.3333 0.2500; neighbours 3 Cu at 2.62 Å, 6 Ca at 3.32 Å
Volume 72.7 Å³ per formula unit, formation energy −42 kcal/mol

### LiFe8O14F2
Space group P1 (No. 1), 25 atoms in the conventional cell
Cell: a = 4.926 Å, b = 4.944 Å, c = 11.269 Å, α = 88.97 °, β = 89.16 °, γ = 80.24 °
Li ×1 at 0.3044 0.3013 0.7424; neighbours 4 O at 1.78–1.90 Å
Fe ×1 at 0.9820 0.9795 0.0001; neighbours 5 O at 1.90–2.02 Å, 1 F at 1.98 Å
Fe ×1 at 0.9864 0.9807 0.7515; neighbours 6 O at 1.75–2.02 Å
Fe ×1 at 0.9710 0.0205 0.4985; neighbours 5 O at 1.73–1.93 Å, 1 F at 2.09 Å
Fe ×1 at 0.9947 0.9809 0.2516; neighbours 5 O at 1.91–2.02 Å, 1 F at 1.97 Å
Fe ×1 at 0.5602 0.5593 0.8801; neighbours 5 O at 1.83–1.91 Å
Fe ×1 at 0.4284 0.4048 0.3698; neighbours 4 O at 1.84–1.95 Å, 1 F at 2.08 Å
Fe ×1 at 0.5598 0.5547 0.1299; neighbours 5 O at 1.81–1.91 Å
Fe ×1 at 0.5903 0.5737 0.6200; neighbours 4 O at 1.83–2.01 Å, 1 F at 1.99 Å
O ×1 at 0.8118 0.8097 0.8700; neighbours 3 Fe at 1.85–1.97 Å
O ×1 at 0.8265 0.8480 0.3901; neighbours 2 Fe at 1.73–1.91 Å
O ×1 at 0.8142 0.8068 0.1264; neighbours 3 Fe at 1.90–1.97 Å
O ×1 at 0.8203 0.8266 0.6272; neighbours 3 Fe at 1.83–1.93 Å
O ×1 at 0.7086 0.3327 0.0014; neighbours 3 Fe at 1.83–2.02 Å
O ×1 at 0.6867 0.3156 0.7551; neighbours 3 Fe at 1.90–2.02 Å, 1 Li at 1.90 Å
O ×1 at 0.6759 0.3189 0.4996; neighbours 3 Fe at 1.86–1.91 Å
O ×1 at 0.6916 0.3028 0.2430; neighbours 3 Fe at 1.81–1.99 Å
O ×1 at 0.3348 0.7039 0.0019; neighbours 3 Fe at 1.83–2.02 Å
O ×1 at 0.3168 0.6822 0.7524; neighbours 1 Li at 1.90 Å, 3 Fe at 1.91–2.01 Å
O ×1 at 0.3136 0.6822 0.2474; neighbours 3 Fe at 1.83–1.97 Å
O ×1 at 0.1468 0.1382 0.8618; neighbours 2 Fe at 1.75–1.96 Å, 1 Li at 1.79 Å
O ×1 at 0.1400 0.1472 0.6277; neighbours 1 Li at 1.78 Å, 2 Fe at 1.83–1.86 Å
O ×1 at 0.1740 0.1708 0.3791; neighbours 3 Fe at 1.84–2.02 Å
F ×1 at 0.2952 0.6888 0.5012; neighbours 3 Fe at 1.99–2.09 Å
F ×1 at 0.1714 0.1622 0.1218; neighbours 2 Fe at 1.97 Å
Volume 270.4 Å³ per formula unit, formation energy −860 kcal/mol

* * *

Crystal structures (±1.5 kcal/mol per atom)

SrMg14Zn
Space group Amm2 (No. 38), 32 atoms in the conventional cell
Cell: a = 10.385 Å, b = 6.359 Å, c = 11.561 Å
Sr ×2 at 0.5000 0.0000 0.6845; neighbours 2 Zn at 3.21 Å, 10 Mg at 3.27–3.35 Å
Mg ×2 at 0.0000 0.5000 0.6691; neighbours 12 Mg at 3.15–3.35 Å
Mg ×2 at 0.0000 0.0000 0.6669; neighbours 12 Mg at 3.14–3.32 Å
Mg ×4 at 0.5000 0.7433 0.4344; neighbours 1 Zn at 2.90 Å, 8 Mg at 3.09–3.35 Å, 2 Sr at 3.28–3.32 Å
Mg ×4 at 0.0000 0.7570 0.4165; neighbours 12 Mg at 3.08–3.40 Å
Mg ×8 at 0.2427 0.7479 0.5786; neighbours 10 Mg at 3.14–3.39 Å, 1 Zn at 3.20 Å, 1 Sr at 3.35 Å
Mg ×4 at 0.2716 0.0000 0.3213; neighbours 1 Zn at 3.11 Å, 11 Mg at 3.16–3.40 Å
Mg ×4 at 0.2354 0.5000 0.3373; neighbours 11 Mg at 3.08–3.39 Å, 1 Sr at 3.27 Å
Zn ×2 at 0.5000 0.5000 0.6467; neighbours 8 Mg at 2.90–3.20 Å, 2 Sr at 3.21 Å
Volume 381.8 Å³ per formula unit, formation energy 13 kcal/mol

---

ThMoB4
Space group Cmmm (No. 65), 24 atoms in the conventional cell
Cell: a = 7.462 Å, b = 9.606 Å, c = 3.760 Å
Th ×4 at 0.0000 0.6987 0.5000; neighbours 14 B at 2.77–2.87 Å, 4 Mo at 3.12–3.16 Å, 5 Th at 3.76–3.86 Å
B ×4 at 0.0000 0.9100 0.0000; neighbours 3 B at 1.73–1.77 Å, 4 Mo at 2.43 Å, 2 Th at 2.77 Å
B ×4 at 0.1276 0.5000 0.0000; neighbours 3 B at 1.87–1.90 Å, 2 Mo at 2.41 Å, 4 Th at 2.84 Å
B ×8 at 0.7216 0.6560 0.0000; neighbours 3 B at 1.77–1.87 Å, 2 Mo at 2.43 Å, 4 Th at 2.83–2.87 Å
Mo ×4 at 0.3303 0.5000 0.5000; neighbours 10 B at 2.41–2.43 Å, 3 Mo at 2.53–3.76 Å, 4 Th at 3.12–3.16 Å
Volume 67.4 Å³ per formula unit, formation energy -86 kcal/mol